# Relaxed crystal structures (computed, ±0.7 kcal/mol per atom)

Ba6Sr2CoCu7O20
Space group P1 (No. 1), 144 atoms in the conventional cell
Cell: a = 11.224 Å, b = 11.234 Å, c = 17.682 Å, α = 108.38 °, β = 107.86 °, γ = 90.32 °
Ba: neighbours 10 O at 2.59–3.31 Å
Sr: neighbours 10 O at 2.49–3.27 Å
Co: neighbours 5 to 6 O at 1.75–2.55 Å
Cu: neighbours 4 to 6 O at 1.77–2.45 Å
O: neighbours 0 to 2 Cu at 1.77–2.45 Å, 0 to 3 Sr at 2.49–3.27 Å, 1 to 4 Ba at 2.59–3.31 Å, 0 to 2 Co at 1.75–2.55 Å
Volume 500.2 Å³ per formula unit, formation energy −1415 kcal/mol

---

Pb2ZrTiO6
Space group P4mm (No. 99), 10 atoms in the conventional cell
Cell: a = 3.998 Å, c = 8.369 Å
Zr ×1 at 0.0000 0.0000 0.7675; neighbours 6 O at 1.96–2.46 Å
Ti ×1 at 0.0000 0.0000 0.2714; neighbours 6 O at 1.76–2.20 Å
Pb ×1 at 0.5000 0.5000 0.0074; neighbours 8 O at 2.52–2.86 Å
Pb ×1 at 0.5000 0.5000 0.4763; neighbours 8 O at 2.48–2.87 Å
O ×2 at 0.5000 0.0000 0.3015; neighbours 2 Ti at 2.01 Å, 2 Pb at 2.48 Å
O ×2 at 0.5000 0.0000 0.8242; neighbours 2 Zr at 2.05 Å, 2 Pb at 2.52 Å
O ×1 at 0.0000 0.0000 0.5337; neighbours 1 Zr at 1.96 Å, 1 Ti at 2.20 Å, 4 Pb at 2.87 Å
O ×1 at 0.0000 0.0000 0.0611; neighbours 1 Ti at 1.76 Å, 1 Zr at 2.46 Å, 4 Pb at 2.86 Å
Volume 133.8 Å³ per formula unit, formation energy −590 kcal/mol

* * *

# Relaxed crystal structures (±0.03 eV/atom)

AuN5O14
Space group P2_1/c (No. 14), 40 atoms in the conventional cell
Cell: a = 7.549 Å, b = 7.999 Å, c = 9.219 Å, β = 118.07 °
Au ×2 at 0.0000 0.5000 0.5000; neighbours 4 O at 1.98 Å
N ×4 at 0.1380 0.9309 0.7704; neighbours 3 O at 1.21–1.35 Å
N ×4 at 0.3073 0.2593 0.6404; neighbours 3 O at 1.21–1.35 Å
N ×2 at 0.5000 0.0000 0.5000; neighbours 2 O at 1.12 Å
O ×4 at 0.9775 0.9551 0.2985; neighbours 1 N at 1.21 Å
O ×4 at 0.1773 0.6104 0.4249; neighbours 1 N at 1.35 Å, 1 Au at 1.98 Å
O ×4 at 0.7719 0.3472 0.7832; neighbours 1 N at 1.21 Å
O ×4 at 0.7547 0.7663 0.5059; neighbours 1 N at 1.22 Å
O ×4 at 0.3870 0.9031 0.4866; neighbours 1 N at 1.12 Å
O ×4 at 0.7653 0.8915 0.8140; neighbours 1 N at 1.35 Å, 1 Au at 1.99 Å
O ×4 at 0.5679 0.8226 0.2477; neighbours 1 N at 1.21 Å
Volume 245.6 Å³ per formula unit, formation energy -0.144 eV/atom

---

La3MnFeS7
Space group P6_3 (No. 173), 24 atoms in the conventional cell
Cell: a = 10.229 Å, c = 5.939 Å
La ×6 at 0.8618 0.2369 0.2450; neighbours 8 S at 2.85–3.34 Å
Mn ×2 at 0.0000 0.0000 0.0121; neighbours 6 S at 2.58–2.61 Å
Fe ×2 at 0.3333 0.6667 0.1611; neighbours 4 S at 2.23–2.26 Å
S ×2 at 0.3333 0.6667 0.5363; neighbours 1 Fe at 2.23 Å, 3 La at 2.91 Å
S ×6 at 0.5829 0.0995 0.5181; neighbours 1 Fe at 2.26 Å, 3 La at 2.85–2.99 Å
S ×6 at 0.9124 0.1502 0.7671; neighbours 2 Mn at 2.58–2.61 Å, 4 La at 2.95–3.34 Å
Volume 269.1 Å³ per formula unit, formation energy -1.849 eV/atom
Same arrangement of atoms: CoNd3GaS7, NiLa3FeS7, CoLa3AlS7, BeLa3AlS7